Relaxed crystal structures (calculated, ±1.5 kcal/mol per atom)

Rb3Cd
Space group I4/mmm (No. 139), 8 atoms in the conventional cell
Cell: a = 6.303 Å, c = 11.716 Å
Rb ×4; neighbours 4 Cd at 4.30 Å, 8 Rb at 4.30–4.46 Å
Rb ×2; neighbours 8 Rb at 4.30 Å, 4 Cd at 4.46 Å
Cd ×2; neighbours 12 Rb at 4.30–4.46 Å
Volume 232.7 Å³ per formula unit, formation energy 10 kcal/mol

---

NbN
Space group P6_3/mmc (No. 194), 4 atoms in the conventional cell
Cell: a = 2.924 Å, c = 5.787 Å
Nb ×2; neighbours 6 N at 2.22 Å, 2 Nb at 2.89 Å
N ×2; neighbours 6 Nb at 2.22 Å
Volume 21.4 Å³ per formula unit, formation energy -49 kcal/mol

---

Li2FeB2O6
Space group P2_1/c (No. 14), 44 atoms in the conventional cell
Cell: a = 3.028 Å, b = 14.180 Å, c = 9.175 Å, β = 98.28 °
Li ×4; neighbours 5 O at 1.93–2.14 Å
Li ×4; neighbours 5 O at 1.95–2.32 Å
Fe ×4; neighbours 6 O at 1.71–2.13 Å
B ×4; neighbours 3 O at 1.34–1.40 Å
B ×4; neighbours 3 O at 1.31–1.41 Å
O ×4; neighbours 2 B at 1.40 Å, 1 Li at 1.95 Å
O ×4; neighbours 1 B at 1.34 Å, 1 Fe at 1.90 Å, 1 Li at 2.06 Å
O ×4; neighbours 1 B at 1.40 Å, 1 Fe at 1.89 Å, 2 Li at 1.98–2.02 Å
O ×4; neighbours 1 B at 1.38 Å, 2 Fe at 1.96–2.11 Å, 1 Li at 2.32 Å
O ×4; neighbours 1 B at 1.31 Å, 3 Li at 1.93–1.96 Å
O ×4; neighbours 2 Fe at 1.71–2.13 Å, 2 Li at 1.96–2.14 Å
Volume 97.5 Å³ per formula unit, formation energy -562 kcal/mol

---

Mn13Si2SbO24
Space group P31m (No. 157), 120 atoms in the conventional cell
Cell: a = 11.593 Å, c = 10.917 Å
Mn ×3; neighbours 6 O at 1.94–2.17 Å
Mn ×3; neighbours 6 O at 1.91–2.18 Å
Mn ×6; neighbours 6 O at 1.91–2.19 Å
Mn ×3; neighbours 8 O at 2.22–2.42 Å
Mn ×6; neighbours 6 O at 1.88–2.29 Å
Mn ×3; neighbours 5 O at 1.88–2.20 Å
Mn ×6; neighbours 6 O at 2.17–2.28 Å
Mn ×3; neighbours 6 O at 2.15–2.36 Å
Mn ×6; neighbours 6 O at 1.91–2.20 Å
Si ×2; neighbours 4 O at 1.61–1.64 Å
Si ×1; neighbours 4 O at 1.61–1.66 Å
Si ×3; neighbours 4 O at 1.60–1.64 Å
Sb ×3; neighbours 6 O at 1.98–2.02 Å
O ×6; neighbours 3 Mn at 1.93–2.28 Å, 1 Sb at 1.99 Å
O ×6; neighbours 4 Mn at 1.90–2.29 Å
O ×6; neighbours 1 Si at 1.61 Å, 3 Mn at 2.18–2.29 Å
O ×6; neighbours 1 Si at 1.61 Å, 3 Mn at 2.17–2.28 Å
O ×6; neighbours 3 Mn at 1.93–2.36 Å, 1 Sb at 1.98 Å
O ×3; neighbours 4 Mn at 2.01–2.23 Å
O ×6; neighbours 4 Mn at 1.90–2.29 Å
O ×3; neighbours 1 Si at 1.60 Å, 3 Mn at 2.18 Å
O ×3; neighbours 1 Si at 1.64 Å, 3 Mn at 2.15–2.19 Å
O ×3; neighbours 4 Mn at 1.88–2.41 Å
O ×1; neighbours 3 Mn at 1.93 Å
O ×3; neighbours 4 Mn at 1.96–2.22 Å
O ×3; neighbours 1 Si at 1.61 Å, 2 Mn at 2.12 Å
O ×3; neighbours 4 Mn at 1.88–2.42 Å
O ×3; neighbours 3 Mn at 1.91–2.01 Å
O ×3; neighbours 3 Mn at 1.94–2.26 Å, 1 Sb at 2.02 Å
O ×2; neighbours 1 Si at 1.64 Å, 3 Mn at 2.17 Å
O ×2; neighbours 3 Mn at 1.91 Å
O ×3; neighbours 3 Mn at 1.91–2.31 Å, 1 Sb at 2.00 Å
O ×1; neighbours 1 Si at 1.66 Å, 3 Mn at 2.15 Å
Volume 423.6 Å³ per formula unit, formation energy -2056 kcal/mol

---

Nb6Cr7
Space group R-3m (No. 166), 39 atoms in the conventional cell
Cell: a = 4.941 Å, c = 27.464 Å
Nb ×6; neighbours 9 Nb at 2.85–3.14 Å, 6 Cr at 2.89–2.94 Å
Nb ×6; neighbours 4 Nb at 2.81–3.01 Å, 12 Cr at 2.88–2.92 Å
Nb ×6; neighbours 8 Nb at 2.57–3.14 Å, 6 Cr at 2.77 Å
Cr ×3; neighbours 6 Cr at 2.49 Å, 6 Nb at 2.89 Å
Cr ×18; neighbours 5 Cr at 2.45–2.49 Å, 7 Nb at 2.77–2.94 Å
Volume 193.6 Å³ per formula unit, formation energy -5 kcal/mol

---

InAsF6
Space group R-3 (No. 148), 24 atoms in the conventional cell
Cell: a = 7.462 Å, c = 7.595 Å
In ×3
As ×3; neighbours 6 F at 1.73 Å
F ×18; neighbours 1 As at 1.73 Å
Volume 122.1 Å³ per formula unit, formation energy -413 kcal/mol

---

Ta5Ga2Sn
Space group I4/mcm (No. 140), 32 atoms in the conventional cell
Cell: a = 10.306 Å, c = 5.276 Å
Ta ×16; neighbours 4 Ga at 2.71–2.98 Å, 9 Ta at 2.78–3.57 Å, 2 Sn at 2.85 Å
Ta ×4; neighbours 10 Ta at 2.64–3.15 Å, 4 Ga at 2.76 Å
Ga ×8; neighbours 10 Ta at 2.71–2.98 Å
Sn ×4; neighbours 2 Sn at 2.64 Å, 8 Ta at 2.85 Å
Volume 140.1 Å³ per formula unit, formation energy -35 kcal/mol

---

ThCu4Al8
Space group I4/mmm (No. 139), 26 atoms in the conventional cell
Cell: a = 8.845 Å, c = 5.156 Å
Th ×2; neighbours 12 Al at 3.09–3.23 Å, 8 Cu at 3.38 Å
Al ×8; neighbours 5 Al at 2.66–2.82 Å, 4 Cu at 2.71 Å, 1 Th at 3.09 Å
Al ×8; neighbours 4 Cu at 2.57 Å, 6 Al at 2.76–2.82 Å, 2 Th at 3.23 Å
Cu ×8; neighbours 8 Al at 2.57–2.71 Å, 2 Cu at 2.58 Å, 2 Th at 3.38 Å
Volume 201.7 Å³ per formula unit, formation energy -89 kcal/mol